Lowest-energy products of mixtures of solids, 0 K (computed, machine-learned potential)

NiCl2 + SnCl4: no products of lower energy found

Ta2O5 + RuO2: no products of lower energy found

3 PbO2 + 4 Dy → 3 Pb + 2 Dy2O3
Formation energies (kJ/mol): PbO2 -271.6; Dy 0.0; Pb 0.0; Dy2O3 -1871.3.
ΔE = 3×(0.0) + 2×(-1871.3) − 3×(-271.6) − 4×(0.0) ≈ -2928 ± 20 kJ/mol

Ta2O5 + Cr: no products of lower energy found

* * *

TiBr4 + LuBr3: no products of lower energy found
YBr3 + WBr6: no products of lower energy found
Dy2S3 + 2 Ce → Dy + 2 CeS + DyS   -2.10 ± 0.2 eV
3 SiBr4 + 4 Pr → 3 Si + 4 PrBr3   -21.15 ± 0.4 eV